# Ternary sulfides from SnS2 and sulfides of the alkali metals (calculated, from a machine-learned potential, ±20 kJ/mol)

element,reaction,reaction energy per formula unit formed (kJ/mol)
Li,2 Li2S + SnS2 → Li4SnS4,-34
Na,2 Na2S + SnS2 → Na4SnS4,-120
Rb,2 Rb2S + SnS2 → Rb4SnS4,-236


# Ternary oxides from Ga2O3 and oxides of the alkali metals (±4 kcal/mol)

| element | reaction | reaction energy per formula unit formed (kcal/mol) |
| --- | --- | --- |
| Li | 5 Li2O + Ga2O3 -> 2 Li5GaO4 | -19 |
| Na | 5 Na2O + Ga2O3 -> 2 Na5GaO4 | -36 |
| Rb | 5 Rb2O + Ga2O3 -> 2 Rb5GaO4 | -52 |